# BaJO3 (R-3c), J = Ce, Pr, Nd and Tb (calculated, ±0.03 eV per atom)

{"compound": "BaCeO3", "a (Å)": "6.232", "c (Å)": "15.021", "J–O distance (Å)": "2.24", "energy of formation (eV per formula unit)": "-17.52"}
{"compound": "BaPrO3", "a (Å)": "6.202", "c (Å)": "14.945", "J–O distance (Å)": "2.22", "energy of formation (eV per formula unit)": "-16.16"}
{"compound": "BaNdO3", "a (Å)": "6.200", "c (Å)": "14.927", "J–O distance (Å)": "2.22", "energy of formation (eV per formula unit)": "-15.37"}
{"compound": "BaTbO3", "a (Å)": "6.058", "c (Å)": "14.740", "J–O distance (Å)": "2.15", "energy of formation (eV per formula unit)": "-16.69"}

# Reaction energies between solids at 0 K

BaO + CdO → BaCdO2
Formation energies (kcal/mol): BaO -132.1; CdO -61.4; BaCdO2 -197.6.
ΔE = 1×(-197.6) − 1×(-132.1) − 1×(-61.4) ≈ -4 ± 1.5 kcal/mol

2 CdO + K2O → K2Cd2O3
Formation energies (kcal/mol): CdO -61; K2O -84; K2Cd2O3 -216.
ΔE = 1×(-216) − 2×(-61) − 1×(-84) = -10 ± 3 kcal/mol

As2O5 + 2 CuO → Cu2As2O7
Formation energies (kcal/mol): As2O5 -218.1; CuO -37.1; Cu2As2O7 -318.6.
ΔE = 1×(-318.6) − 1×(-218.1) − 2×(-37.1) ≈ -26 ± 4 kcal/mol

PdBr2 + 2 GaBr3 → PdGa2Br8
Formation energies (kcal/mol): PdBr2 -27; GaBr3 -89; PdGa2Br8 -206.
ΔE = 1×(-206) − 1×(-27) − 2×(-89) = -1 ± 1.8 kcal/mol

# BaZO3 (Pm-3m), Z = Sc, V, Fe, Cu and Zn (±0.7 kcal/mol per atom)

| compound | a (Å) | Z–O distance (Å) | energy of formation (kcal/mol) |
| --- | --- | --- | --- |
| BaScO3 | 4.174 | 2.09 | -355 |
| BaVO3 | 3.915 | 1.96 | -338 |
| BaFeO3 | 3.927 | 1.96 | -252 |
| BaCuO3 | 3.952 | 1.98 | -163 |
| BaZnO3 | 4.045 | 2.02 | -185 |